Crystal structure (computed, machine-learned potential, ±3 kJ/mol per atom)

MgHo2V4O12
Space group P1 (No. 1), 19 atoms in the conventional cell
Cell: a = 5.099 Å, b = 5.391 Å, c = 7.439 Å, α = 89.99 °, β = 89.82 °, γ = 89.03 °
Ho ×1; neighbours 9 O at 2.22–2.97 Å
Ho ×1; neighbours 9 O at 2.21–3.08 Å
Mg ×1; neighbours 7 O at 2.06–2.54 Å
V ×1; neighbours 6 O at 1.77–2.12 Å
V ×1; neighbours 6 O at 1.76–2.18 Å
V ×1; neighbours 6 O at 1.84–2.08 Å
V ×1; neighbours 6 O at 1.77–2.06 Å
O ×1; neighbours 2 V at 1.98–2.00 Å, 1 Mg at 2.11 Å, 2 Ho at 2.21–3.08 Å
O ×1; neighbours 2 V at 1.89–1.91 Å, 1 Ho at 2.22 Å, 1 Mg at 2.32 Å
O ×1; neighbours 2 V at 1.84–1.92 Å, 1 Ho at 2.25 Å
O ×1; neighbours 2 V at 1.77–2.06 Å, 2 Ho at 2.47–2.52 Å
O ×1; neighbours 2 V at 1.76–2.08 Å, 2 Ho at 2.45–2.58 Å
O ×1; neighbours 2 V at 1.95–2.00 Å, 1 Mg at 2.06 Å, 1 Ho at 2.29 Å
O ×1; neighbours 2 V at 1.77–2.01 Å, 2 Ho at 2.24–2.97 Å
O ×1; neighbours 2 V at 1.86–1.93 Å, 1 Ho at 2.26 Å, 1 Mg at 2.54 Å
O ×1; neighbours 2 V at 1.89–1.95 Å, 1 Ho at 2.23 Å, 1 Mg at 2.33 Å
O ×1; neighbours 2 V at 1.97–2.12 Å, 1 Mg at 2.10 Å, 2 Ho at 2.38–2.57 Å
O ×1; neighbours 2 V at 1.88–2.18 Å, 1 Mg at 2.37 Å, 2 Ho at 2.41–2.58 Å
O ×1; neighbours 2 V at 1.89 Å, 1 Ho at 2.24 Å
Volume 204.5 Å³ per formula unit, formation energy -5332 kJ/mol